# Relaxed crystal structures (calculated, ±0.03 eV per atom)

Ce2S4O17
Space group P1 (No. 1), 23 atoms in the conventional cell
Cell: a = 5.465 Å, b = 6.689 Å, c = 8.825 Å, α = 98.65 °, β = 93.10 °, γ = 90.75 °
Ce ×1 at 0.4770 0.2161 0.0603; neighbours 8 O at 2.28–2.41 Å
Ce ×1 at 0.0256 0.8097 0.5215; neighbours 8 O at 2.27–2.43 Å
S ×1 at 0.4918 0.7414 0.2373; neighbours 4 O at 1.46 Å
S ×1 at 0.0090 0.1960 0.8673; neighbours 4 O at 1.46–1.48 Å
S ×1 at 0.0123 0.2839 0.3448; neighbours 4 O at 1.46–1.47 Å
S ×1 at 0.4935 0.8321 0.7134; neighbours 4 O at 1.46–1.48 Å
O ×1 at 0.4950 0.5729 0.1114; neighbours 1 S at 1.46 Å, 1 Ce at 2.36 Å
O ×1 at 0.2243 0.3343 0.8719; neighbours 1 S at 1.48 Å, 1 Ce at 2.34 Å
O ×1 at 0.7896 0.3095 0.9118; neighbours 1 S at 1.47 Å, 1 Ce at 2.34 Å
O ×1 at 0.4931 0.9330 0.1762; neighbours 1 S at 1.46 Å, 1 Ce at 2.28 Å
O ×1 at 0.5410 0.9442 0.8678; neighbours 1 S at 1.46 Å, 1 Ce at 2.34 Å
O ×1 at 0.7980 0.2895 0.2375; neighbours 1 S at 1.47 Å, 1 Ce at 2.28 Å
O ×1 at 0.2375 0.2992 0.2625; neighbours 1 S at 1.47 Å, 1 Ce at 2.28 Å
O ×1 at 0.0789 0.0640 0.9827; neighbours 1 S at 1.48 Å, 1 Ce at 2.41 Å
O ×1 at 0.0070 0.4520 0.4705; neighbours 1 S at 1.46 Å, 1 Ce at 2.37 Å
O ×1 at 0.7091 0.7363 0.3419; neighbours 1 S at 1.47 Å, 1 Ce at 2.28 Å
O ×1 at 0.2701 0.7258 0.3224; neighbours 1 S at 1.47 Å, 1 Ce at 2.27 Å
O ×1 at 0.7102 0.7165 0.6667; neighbours 1 S at 1.47 Å, 1 Ce at 2.33 Å
O ×1 at 0.2773 0.6944 0.7089; neighbours 1 S at 1.48 Å, 1 Ce at 2.32 Å
O ×1 at 0.9627 0.0809 0.7142; neighbours 1 S at 1.46 Å, 1 Ce at 2.33 Å
O ×1 at 0.0081 0.0917 0.4047; neighbours 1 S at 1.46 Å, 1 Ce at 2.28 Å
O ×1 at 0.4242 0.9673 0.6005; neighbours 1 S at 1.48 Å, 1 Ce at 2.43 Å
O ×1 at 0.9646 0.6881 0.9937
Volume 318.3 Å³ per formula unit, formation energy -44.72 eV per formula unit

Ce2S2O
Space group P2_1/c (No. 14), 20 atoms in the conventional cell
Cell: a = 8.521 Å, b = 7.213 Å, c = 7.065 Å, β = 98.81 °
Ce ×4 at 0.6371 0.4433 0.2518; neighbours 1 O at 2.35 Å, 6 S at 2.87–2.97 Å
Ce ×4 at 0.9185 0.8660 0.1900; neighbours 3 O at 2.35–2.39 Å, 4 S at 2.89–3.13 Å
S ×4 at 0.5799 0.7745 0.0276; neighbours 5 Ce at 2.87–3.01 Å
S ×4 at 0.8254 0.1473 0.4427; neighbours 5 Ce at 2.88–3.13 Å
O ×4 at 0.8829 0.5870 0.3509; neighbours 4 Ce at 2.35–2.39 Å
Volume 107.3 Å³ per formula unit, formation energy -14.88 eV per formula unit

CeS2O8
Space group Pbca (No. 61), 88 atoms in the conventional cell
Cell: a = 8.867 Å, b = 13.335 Å, c = 9.349 Å
Ce ×8 at 0.2202 0.8964 0.4643; neighbours 8 O at 2.28–2.39 Å
S ×8 at 0.0029 0.9410 0.7768; neighbours 4 O at 1.46 Å
S ×8 at 0.8171 0.8446 0.3956; neighbours 4 O at 1.47 Å
O ×8 at 0.5806 0.1221 0.3783; neighbours 1 S at 1.47 Å, 1 Ce at 2.31 Å
O ×8 at 0.7330 0.4474 0.4244; neighbours 1 S at 1.47 Å, 1 Ce at 2.33 Å
O ×8 at 0.8920 0.1212 0.3050; neighbours 1 S at 1.46 Å, 1 Ce at 2.39 Å
O ×8 at 0.4194 0.5205 0.8555; neighbours 1 S at 1.46 Å, 1 Ce at 2.32 Å
O ×8 at 0.5189 0.3372 0.4141; neighbours 1 S at 1.47 Å, 1 Ce at 2.31 Å
O ×8 at 0.6042 0.4870 0.6756; neighbours 1 S at 1.47 Å, 1 Ce at 2.28 Å
O ×8 at 0.2579 0.2249 0.5059; neighbours 1 S at 1.47 Å, 1 Ce at 2.33 Å
O ×8 at 0.2750 0.6822 0.7518; neighbours 1 S at 1.47 Å, 1 Ce at 2.30 Å
Volume 138.2 Å³ per formula unit, formation energy -23.85 eV per formula unit

Ce2S3O16
Space group P2_1/c (No. 14), 84 atoms in the conventional cell
Cell: a = 11.841 Å, b = 7.510 Å, c = 16.275 Å, β = 129.92 °
Ce ×4 at 0.3928 0.2034 0.8189; neighbours 8 O at 2.24–2.76 Å
Ce ×4 at 0.0422 0.1209 0.8350; neighbours 9 O at 2.06–2.66 Å
S ×4 at 0.3187 0.8073 0.8959; neighbours 4 O at 1.46–1.48 Å
S ×4 at 0.3268 0.4124 0.6367; neighbours 4 O at 1.46–1.49 Å
S ×4 at 0.0254 0.1160 0.6329; neighbours 4 O at 1.41–1.54 Å
O ×4 at 0.2397 0.9189 0.9177; neighbours 1 S at 1.46 Å, 1 Ce at 2.35 Å
O ×4 at 0.2249 0.6635 0.8222; neighbours 1 S at 1.46 Å, 1 Ce at 2.50 Å
O ×4 at 0.3722 0.9172 0.8516; neighbours 1 S at 1.48 Å, 1 Ce at 2.26 Å
O ×4 at 0.4522 0.7352 0.9988; neighbours 1 S at 1.48 Å, 1 Ce at 2.32 Å
O ×4 at 0.2856 0.4533 0.7039; neighbours 1 S at 1.49 Å, 1 Ce at 2.36 Å
O ×4 at 0.4004 0.5653 0.6337; neighbours 1 S at 1.46 Å, 1 Ce at 2.29 Å
O ×4 at 0.4310 0.2622 0.6957; neighbours 1 S at 1.48 Å, 1 Ce at 2.36 Å
O ×4 at 0.2020 0.3580 0.5281; neighbours 1 S at 1.46 Å, 1 Ce at 2.42 Å
O ×4 at 0.9085 0.1278 0.5215; neighbours 1 S at 1.41 Å
O ×4 at 0.1723 0.1025 0.6636; neighbours 1 S at 1.47 Å, 1 Ce at 2.30 Å
O ×4 at 0.0298 0.2778 0.6927; neighbours 1 S at 1.54 Å, 2 Ce at 2.52–2.66 Å
O ×4 at 0.0086 0.9650 0.6859; neighbours 1 S at 1.51 Å, 2 Ce at 2.48–2.63 Å
O ×4 at 0.6136 0.4488 0.8934; neighbours 1 O at 1.20 Å, 1 Ce at 2.76 Å
O ×4 at 0.3392 0.0436 0.5311; neighbours 1 O at 1.20 Å
O ×4 at 0.0552 0.6219 0.5962; neighbours 1 Ce at 2.06 Å
O ×4 at 0.2407 0.2454 0.8542; neighbours 2 Ce at 2.24–2.36 Å
Volume 277.5 Å³ per formula unit, formation energy -36.50 eV per formula unit

Ce2SO2
Space group P-3m1 (No. 164), 5 atoms in the conventional cell
Cell: a = 3.973 Å, c = 6.822 Å
Ce ×2 at 0.6667 0.3333 0.7206; neighbours 4 O at 2.38 Å, 3 S at 2.98 Å
S ×1 at 0.0000 0.0000 0.0000; neighbours 6 Ce at 2.98 Å
O ×2 at 0.3333 0.6667 0.6290; neighbours 4 Ce at 2.38 Å
Volume 93.3 Å³ per formula unit, formation energy -17.44 eV per formula unit

Ce10S14O
Space group I4_1/acd (No. 142), 200 atoms in the conventional cell, origin choice 2
Cell: a = 15.087 Å, c = 20.008 Å
Ce ×32 at 0.2225 0.6213 0.2968; neighbours 8 S at 2.82–3.43 Å
Ce ×32 at 0.8673 0.7439 0.5582; neighbours 1 O at 2.41 Å, 7 S at 2.79–3.38 Å
Ce ×16 at 0.1345 0.6155 0.8750; neighbours 8 S at 2.86–3.05 Å
S ×32 at 0.1780 0.0933 0.8433; neighbours 6 Ce at 2.89–3.43 Å
S ×32 at 0.9612 0.5711 0.8281; neighbours 5 Ce at 2.86–2.95 Å
S ×16 at 0.3532 0.5000 0.2500; neighbours 6 Ce at 2.85–3.05 Å
S ×32 at 0.9760 0.3823 0.0028; neighbours 5 Ce at 2.79–3.38 Å
O ×8 at 0.0000 0.2500 0.3750; neighbours 4 Ce at 2.41 Å
Volume 569.3 Å³ per formula unit, formation energy -64.42 eV per formula unit

# Relaxed crystal structure (±0.7 kcal/mol per atom)

Sr2CeZrO6
Space group Fm-3m (No. 225), 40 atoms in the conventional cell
Cell: a = 8.511 Å
Sr ×8 at 0.7500 0.2500 0.7500; neighbours 12 O at 3.01 Å
Ce ×4 at 0.5000 0.5000 0.0000; neighbours 6 O at 2.19 Å
Zr ×4 at 0.0000 0.5000 0.0000; neighbours 6 O at 2.07 Å
O ×24 at 0.7571 0.5000 0.0000; neighbours 1 Zr at 2.07 Å, 1 Ce at 2.19 Å, 4 Sr at 3.01 Å
Volume 154.1 Å³ per formula unit, formation energy -798 kcal/mol